Crystal structures (computed, ±1.2 kcal/mol per atom)

Er2CuZn
Space group Fm-3m (No. 225), 16 atoms in the conventional cell
Cell: a = 6.924 Å
Er ×8 at 0.7500 0.7500 0.7500; neighbours 4 Zn at 3.00 Å, 4 Cu at 3.00 Å, 6 Er at 3.46 Å
Zn ×4 at 0.5000 0.5000 0.5000; neighbours 8 Er at 3.00 Å
Cu ×4 at 0.5000 0.0000 0.5000; neighbours 8 Er at 3.00 Å
Volume 83.0 Å³ per formula unit, formation energy -28 kcal/mol

BiSeI
Space group Pnma (No. 62), 12 atoms in the conventional cell
Cell: a = 8.651 Å, b = 4.194 Å, c = 10.500 Å
Bi ×4 at 0.1309 0.7500 0.3723; neighbours 3 Se at 2.72–2.85 Å, 4 I at 3.23–3.74 Å
Se ×4 at 0.1696 0.2500 0.5528; neighbours 3 Bi at 2.72–2.85 Å
I ×4 at 0.4854 0.2500 0.3288; neighbours 4 Bi at 3.23–3.74 Å
Volume 95.2 Å³ per formula unit, formation energy -26 kcal/mol

Na4MgV4O10
Space group P1 (No. 1), 19 atoms in the conventional cell
Cell: a = 5.434 Å, b = 5.590 Å, c = 7.958 Å, α = 109.99 °, β = 108.41 °, γ = 90.66 °
Na ×1 at 0.6220 0.1668 0.2501; neighbours 7 O at 2.32–2.58 Å
Na ×1 at 0.0428 0.5682 0.5196; neighbours 6 O at 2.21–2.52 Å
Na ×1 at 0.1491 0.5904 0.1989; neighbours 7 O at 2.40–2.73 Å
Na ×1 at 0.9241 0.4467 0.8172; neighbours 7 O at 2.31–2.54 Å
Mg ×1 at 0.4897 0.9358 0.8756; neighbours 5 O at 2.09–2.15 Å
V ×1 at 0.0424 0.0216 0.0184; neighbours 6 O at 1.95–2.13 Å
V ×1 at 0.5408 0.5235 0.0190; neighbours 6 O at 1.95–2.14 Å
V ×1 at 0.2701 0.1695 0.5321; neighbours 4 O at 1.70–1.98 Å, 1 V at 2.74 Å
V ×1 at 0.6801 0.8877 0.5309; neighbours 4 O at 1.72–1.91 Å, 1 V at 2.74 Å
O ×1 at 0.2850 0.2411 0.9781; neighbours 2 V at 1.96 Å, 1 Mg at 2.12 Å, 3 Na at 2.44–2.52 Å
O ×1 at 0.2973 0.7757 0.0105; neighbours 2 V at 1.95 Å, 1 Mg at 2.09 Å, 3 Na at 2.40–2.54 Å
O ×1 at 0.7811 0.2589 0.0081; neighbours 2 V at 1.96–1.98 Å, 1 Mg at 2.11 Å, 3 Na at 2.41–2.54 Å
O ×1 at 0.7985 0.7912 0.0452; neighbours 2 V at 1.95 Å, 1 Mg at 2.15 Å, 3 Na at 2.43–2.58 Å
O ×1 at 0.2127 0.2090 0.3184; neighbours 2 V at 1.72–2.13 Å, 3 Na at 2.45–2.60 Å
O ×1 at 0.8700 0.8288 0.7278; neighbours 2 V at 1.72–2.07 Å, 2 Na at 2.26–2.47 Å
O ×1 at 0.6403 0.6352 0.3209; neighbours 2 V at 1.73–2.14 Å, 3 Na at 2.38–2.51 Å
O ×1 at 0.4301 0.4382 0.7220; neighbours 2 V at 1.70–2.12 Å, 2 Na at 2.50–2.54 Å
O ×1 at 0.9054 0.1422 0.5287; neighbours 2 V at 1.87–1.98 Å, 3 Na at 2.31–2.52 Å
O ×1 at 0.3590 0.8696 0.5787; neighbours 2 V at 1.87–1.91 Å, 1 Mg at 2.14 Å, 2 Na at 2.21–2.73 Å
Volume 213.6 Å³ per formula unit, formation energy -1002 kcal/mol

Ag3Sn
Space group P-6m2 (No. 187), 4 atoms in the conventional cell
Cell: a = 3.044 Å, c = 9.404 Å
Ag ×1 at 0.0000 0.0000 0.0000; neighbours 12 Ag at 2.85–3.04 Å
Ag ×2 at 0.6667 0.3333 0.7616; neighbours 9 Ag at 2.85–3.04 Å, 3 Sn at 3.02 Å
Sn ×1 at 0.0000 0.0000 0.5000; neighbours 6 Ag at 3.02 Å, 6 Sn at 3.04 Å
Volume 75.4 Å³ per formula unit, formation energy 8 kcal/mol